Crystal structure (computed, ±0.03 eV/atom)

### Cr2Zr2F3
Space group P1 (No. 1), 14 atoms in the conventional cell
Cell: a = 4.234 Å, b = 6.570 Å, c = 7.303 Å, α = 85.25 °, β = 87.81 °, γ = 89.88 °
Zr ×1 at 0.6465 0.8671 0.2201; neighbours 6 F at 2.17–2.30 Å
Zr ×1 at 0.6774 0.5126 0.6470; neighbours 4 F at 2.25–2.33 Å
Zr ×1 at 0.6461 0.3688 0.0656; neighbours 3 F at 2.20–2.48 Å
Zr ×1 at 0.6709 0.0168 0.7822; neighbours 1 F at 2.20 Å
Cr ×1 at 0.1881 0.1992 0.4907; neighbours 2 F at 2.14–2.30 Å, 1 Cr at 2.59 Å
Cr ×1 at 0.1515 0.0488 0.0048; neighbours 2 Cr at 1.98–2.60 Å, 1 F at 2.18 Å
Cr ×1 at 0.1607 0.2944 0.8286; neighbours 2 Cr at 1.98–2.59 Å
Cr ×1 at 0.1749 0.6752 0.9122; neighbours 2 F at 2.00–2.04 Å, 1 Cr at 2.60 Å
F ×1 at 0.7848 0.5538 0.3343; neighbours 3 Zr at 2.24–2.48 Å
F ×1 at 0.3280 0.6173 0.1664; neighbours 1 Cr at 2.00 Å, 2 Zr at 2.20–2.27 Å
F ×1 at 0.6603 0.8454 0.5361; neighbours 3 Zr at 2.20–2.30 Å
F ×1 at 0.6078 0.1679 0.3219; neighbours 1 Cr at 2.14 Å, 2 Zr at 2.17–2.20 Å
F ×1 at 0.1675 0.6451 0.6372; neighbours 1 Cr at 2.04 Å, 2 Zr at 2.25–2.33 Å
F ×1 at 0.1353 0.9438 0.2968; neighbours 2 Cr at 2.18–2.30 Å, 2 Zr at 2.23–2.28 Å
Volume 101.1 Å³ per formula unit, formation energy -1.597 eV/atom